Relaxed crystal structures (calculated, from a machine-learned potential, ±0.05 eV/atom)

CoEu2RuO6
Space group P2_1/c (No. 14), 20 atoms in the conventional cell
Cell: a = 5.319 Å, b = 5.758 Å, c = 9.256 Å, β = 124.96 °
Eu ×4 at 0.2730 0.5751 0.7499
Co ×2 at 0.0000 0.0000 0.5000
Ru ×2 at 0.5000 0.0000 0.0000
O ×4 at 0.6242 0.2997 0.9435
O ×4 at 0.7553 0.8115 0.9471
O ×4 at 0.1433 0.9618 0.7541
Volume 116.2 Å³ per formula unit, formation energy -2.316 eV/atom

Mg6MoGa
Space group Amm2 (No. 38), 16 atoms in the conventional cell
Cell: a = 4.814 Å, b = 6.104 Å, c = 10.587 Å
Mg ×4 at 0.5000 0.2534 0.0810
Mg ×2 at 0.5000 0.0000 0.3321
Mg ×4 at 0.0000 0.7386 0.4128
Mg ×2 at 0.0000 0.0000 0.1675
Ga ×2 at 0.0000 0.5000 0.1873
Mo ×2 at 0.5000 0.5000 0.3257
Volume 155.5 Å³ per formula unit, formation energy 0.153 eV/atom

KLaPrSbO6
Space group F-43m (No. 216), 40 atoms in the conventional cell
Cell: a = 8.424 Å
K ×4 at 0.0000 0.0000 0.0000
La ×4 at 0.5000 0.5000 0.5000
Pr ×4 at 0.2500 0.2500 0.7500
Sb ×4 at 0.2500 0.2500 0.2500
O ×24 at 0.0179 0.2500 0.2500
Volume 149.4 Å³ per formula unit, formation energy -2.666 eV/atom